# Rb2ZnCl4 polymorphs (calculated, machine-learned potential, ±1.1 kcal/mol)

A) Pna2_1, 206.4 Å³ per formula unit, energy above the lowest 0.0 kcal/mol
   Rb: 8 to 9 Cl at 3.22–4.17 Å
   Zn: 4 Cl at 2.24–2.29 Å
   Cl: 1 Zn at 2.24–2.29 Å, 3 to 5 Rb at 3.22–4.17 Å

B) Pna2_1, 205.8 Å³ per formula unit, energy above the lowest 0.4 kcal/mol
   Rb: 8 to 9 Cl at 3.25–3.79 Å
   Zn: 4 Cl at 2.25–2.27 Å
   Cl: 1 Zn at 2.25–2.27 Å, 4 to 5 Rb at 3.25–3.79 Å

C) Pnma, 206.0 Å³ per formula unit, energy above the lowest 0.4 kcal/mol
   Rb: 8 to 9 Cl at 3.25–3.76 Å
   Zn: 4 Cl at 2.25–2.28 Å
   Cl: 1 Zn at 2.25–2.28 Å, 4 to 5 Rb at 3.25–3.76 Å

# Bond lengths by coordination number

bond,neighbours,"average length, median (Å)","average length, middle 80% (Å)",crystals,example
Rb–Cl,6,3.03,2.99–3.17,63,RbK2CeCl6
Rb–Cl,7,3.33,3.26–3.43,5,Rb2ZnCl3
Rb–Cl,8,3.38,3.31–3.49,33,Rb3TbCl6
Rb–Cl,9,3.40,3.36–3.50,14,Rb2MnCl4
Rb–Cl,10,3.49,3.35–3.56,18,Rb3BeZr6Cl15
Rb–Cl,12,3.69,3.51–3.95,227,Rb2NbCl6

# Solid-state reactions, energies at 0 K

2 RbCl + CaBr2 → 2 RbBr + CaCl2   -34 ± 5 kJ/mol
2 BeO + ZrI4 → 2 BeI2 + ZrO2   200 ± 14 kJ/mol